# Relaxed crystal structures (calculated, ±0.03 eV per atom)

### CuPbYS3
Space group Pnma (No. 62), 24 atoms in the conventional cell
Cell: a = 10.178 Å, b = 3.895 Å, c = 12.787 Å
Y ×4; neighbours 6 S at 2.70–2.75 Å
Cu ×4; neighbours 4 S at 2.32–2.39 Å
Pb ×4; neighbours 7 S at 2.98–3.09 Å
S ×4; neighbours 2 Cu at 2.39 Å, 2 Y at 2.73 Å, 2 Pb at 2.98 Å
S ×4; neighbours 1 Cu at 2.34 Å, 2 Y at 2.75 Å, 3 Pb at 3.03–3.09 Å
S ×4; neighbours 1 Cu at 2.32 Å, 2 Y at 2.70 Å, 2 Pb at 3.07 Å
Volume 126.7 Å³ per formula unit, formation energy -7.68 eV per formula unit

---

### Sr6Sn2NF
Space group Fm-3m (No. 225), 40 atoms in the conventional cell
Cell: a = 10.350 Å
Sr ×24; neighbours 1 N at 2.51 Å, 1 F at 2.66 Å, 4 Sr at 3.55 Å, 4 Sn at 3.66 Å
Sn ×8; neighbours 12 Sr at 3.66 Å
N ×4; neighbours 6 Sr at 2.51 Å
F ×4; neighbours 6 Sr at 2.66 Å
Volume 277.2 Å³ per formula unit, formation energy -12.99 eV per formula unit

---

### Na3Sc2B3O9
Space group R-3c (No. 167), 102 atoms in the conventional cell
Cell: a = 8.549 Å, c = 19.996 Å
Na ×18; neighbours 8 O at 2.41–2.84 Å
Sc ×12; neighbours 6 O at 2.01–2.17 Å
B ×18; neighbours 3 O at 1.37–1.38 Å
O ×36; neighbours 1 B at 1.37 Å, 1 Sc at 2.01 Å, 3 Na at 2.41–2.84 Å
O ×18; neighbours 1 B at 1.38 Å, 2 Sc at 2.17 Å, 2 Na at 2.47 Å
Volume 210.9 Å³ per formula unit, formation energy -50.46 eV per formula unit

---

### MgCr2O4
Space group Cm (No. 8), 84 atoms in the conventional cell
Cell: a = 10.052 Å, b = 5.893 Å, c = 14.535 Å, β = 94.29 °
Mg ×2; neighbours 4 O at 1.93–2.00 Å
Mg ×2; neighbours 6 O at 2.05–2.07 Å
Mg ×2; neighbours 6 O at 2.03–2.07 Å
Mg ×2; neighbours 6 O at 2.04–2.08 Å
Mg ×2; neighbours 6 O at 2.04–2.07 Å
Mg ×2; neighbours 6 O at 1.99–2.09 Å
Cr ×4; neighbours 6 O at 1.95–2.01 Å
Cr ×2; neighbours 4 O at 1.86–1.96 Å
Cr ×2; neighbours 6 O at 1.94–2.03 Å
Cr ×4; neighbours 6 O at 1.99 Å
Cr ×2; neighbours 4 O at 1.86–1.96 Å
Cr ×4; neighbours 6 O at 1.96–2.00 Å
Cr ×2; neighbours 4 O at 1.86–1.96 Å
Cr ×2; neighbours 4 O at 1.86–1.96 Å
Cr ×2; neighbours 4 O at 1.88–1.98 Å
O ×4; neighbours 2 Mg at 1.93–2.03 Å, 2 Cr at 1.94 Å
O ×2; neighbours 3 Cr at 1.93–1.99 Å, 1 Mg at 2.06 Å
O ×2; neighbours 3 Cr at 1.96–1.99 Å, 1 Mg at 2.00 Å
O ×4; neighbours 2 Cr at 1.86–1.99 Å, 2 Mg at 2.06 Å
O ×2; neighbours 3 Cr at 1.95–2.00 Å, 1 Mg at 2.05 Å
O ×2; neighbours 3 Cr at 1.94–1.99 Å, 1 Mg at 2.05 Å
O ×4; neighbours 2 Cr at 1.86–2.01 Å, 2 Mg at 2.06 Å
O ×2; neighbours 3 Cr at 1.90–1.99 Å, 1 Mg at 2.07 Å
O ×2; neighbours 3 Cr at 1.96–1.99 Å, 1 Mg at 2.05 Å
O ×4; neighbours 2 Cr at 1.86–1.99 Å, 2 Mg at 2.07 Å
O ×2; neighbours 3 Cr at 1.96–1.99 Å, 1 Mg at 2.04 Å
O ×4; neighbours 2 Cr at 1.86–2.00 Å, 2 Mg at 2.07 Å
O ×2; neighbours 2 Cr at 1.96 Å, 2 Mg at 1.97–1.99 Å
O ×2; neighbours 3 Cr at 1.96–1.99 Å, 1 Mg at 2.04 Å
O ×2; neighbours 3 Cr at 1.96–1.99 Å, 1 Mg at 2.05 Å
O ×2; neighbours 4 Cr at 1.98–2.03 Å
O ×4; neighbours 3 Cr at 1.88–2.02 Å, 1 Mg at 2.09 Å
O ×2; neighbours 3 Cr at 1.95–2.00 Å, 1 Mg at 2.04 Å
Volume 71.5 Å³ per formula unit, formation energy -17.05 eV per formula unit

# Relaxed crystal structures (±1.2 kcal/mol per atom)

KMg14Co
Space group P-6m2 (No. 187), 16 atoms in the conventional cell
Cell: a = 6.431 Å, c = 10.332 Å
K ×1 at 0.6667 0.3333 0.5000; neighbours 12 Mg at 3.22–3.39 Å
Mg ×3 at 0.6553 0.8276 0.0000; neighbours 10 Mg at 3.00–3.33 Å, 2 Co at 3.22 Å
Mg ×3 at 0.6773 0.8387 0.5000; neighbours 10 Mg at 3.11–3.40 Å, 2 K at 3.22 Å
Mg ×6 at 0.8297 0.1703 0.2234; neighbours 1 Co at 2.94 Å, 10 Mg at 3.00–3.40 Å, 1 K at 3.39 Å
Mg ×2 at 0.3333 0.6667 0.2603; neighbours 12 Mg at 3.13–3.24 Å
Co ×1 at 0.6667 0.3333 0.0000; neighbours 12 Mg at 2.94–3.22 Å
Volume 370.1 Å³ per formula unit, formation energy 62 kcal/mol

LiAu2Sn
Space group Fm-3m (No. 225), 16 atoms in the conventional cell
Cell: a = 6.510 Å
Li ×4 at 0.0000 0.5000 0.0000; neighbours 8 Au at 2.82 Å, 6 Sn at 3.25 Å
Sn ×4 at 0.0000 0.0000 0.0000; neighbours 8 Au at 2.82 Å, 6 Li at 3.25 Å
Au ×8 at 0.2500 0.7500 0.2500; neighbours 4 Sn at 2.82 Å, 4 Li at 2.82 Å, 6 Au at 3.25 Å
Volume 69.0 Å³ per formula unit, formation energy -30 kcal/mol

MgSbNO2F6
Space group Cmm2 (No. 35), 22 atoms in the conventional cell
Cell: a = 6.738 Å, b = 7.777 Å, c = 6.542 Å
Mg ×2 at 0.5000 0.5000 0.0126; neighbours 6 F at 1.90–2.23 Å
Sb ×2 at 0.5000 0.0000 0.0228; neighbours 4 F at 2.03–2.10 Å
N ×2 at 0.5000 0.5000 0.5169; neighbours 2 O at 1.12 Å
O ×4 at 0.5000 0.3568 0.5258; neighbours 1 N at 1.12 Å
F ×4 at 0.8039 0.0000 0.2220; neighbours 1 Mg at 1.90 Å
F ×4 at 0.7278 0.0000 0.8187; neighbours 1 Sb at 2.03 Å, 1 Mg at 2.23 Å
F ×4 at 0.5000 0.7392 0.9372; neighbours 1 Mg at 1.92 Å, 1 Sb at 2.10 Å
Volume 171.4 Å³ per formula unit, formation energy -503 kcal/mol

Ce2MnSe2O2
Space group P-4m2 (No. 115), 7 atoms in the conventional cell
Cell: a = 3.980 Å, c = 9.056 Å
Ce ×2 at 0.5000 0.0000 0.3654; neighbours 4 O at 2.33 Å, 4 Se at 3.29 Å
Mn ×1 at 0.5000 0.5000 0.0000; neighbours 4 Se at 2.56 Å
Se ×2 at 0.5000 0.0000 0.8223; neighbours 2 Mn at 2.56 Å, 4 Ce at 3.29 Å
O ×1 at 0.5000 0.5000 0.5000; neighbours 4 Ce at 2.33 Å
O ×1 at 0.0000 0.0000 0.5000; neighbours 4 Ce at 2.33 Å
Volume 143.4 Å³ per formula unit, formation energy -439 kcal/mol